# Mixtures of solids and their lowest-energy products at 0 K (calculated)

EuS + BeS: no products of lower energy found

SnI4 + GeI4: no products of lower energy found

4 Al2Te3 + Ag ⟶ Al7Te10 + AgAlTe2
Formation energies (kJ/mol): Al2Te3 -273; Ag 0; Al7Te10 -926; AgAlTe2 -175.
ΔE = 1×(-926) + 1×(-175) − 4×(-273) − 1×(0) = -9 ± 80 kJ/mol

* * *

Eu2S3 + 2 Li ⟶ 2 EuS + Li2S
Formation energies (kcal/mol): Eu2S3 -232; Li 0; EuS -114; Li2S -107.
ΔE = 2×(-114) + 1×(-107) − 1×(-232) − 2×(0) = -103 ± 6 kcal/mol

NaCl + CeCl3: no products of lower energy found

WCl4 + RuCl3: no products of lower energy found

EuTe + Zr: no products of lower energy found

* * *

EuS + PbS2 = EuS2 + PbS
Formation energies (eV): EuS -4.955; PbS2 -0.921; EuS2 -5.152; PbS -0.990.
ΔE = 1×(-5.152) + 1×(-0.990) − 1×(-4.955) − 1×(-0.921) ≈ -0.27 ± 0.11 eV

CF4 + 2 Be = C + 2 BeF2
Formation energies (eV): CF4 -9.983; Be 0.000; C 0.000; BeF2 -10.728.
ΔE = 1×(0.000) + 2×(-10.728) − 1×(-9.983) − 2×(0.000) ≈ -11.47 ± 0.14 eV